# Crystal structure (calculated, machine-learned potential, ±0.03 eV per atom)

CaSbF5
Space group P2_1/c (No. 14), 28 atoms in the conventional cell
Cell: a = 5.949 Å, b = 10.854 Å, c = 8.012 Å, β = 129.71 °
Ca ×4 at 0.9948 0.0109 0.2480
Sb ×4 at 0.4364 0.7518 0.1578
F ×4 at 0.1625 0.9063 0.0916
F ×4 at 0.1450 0.5996 0.0626
F ×4 at 0.3948 0.3836 0.4217
F ×4 at 0.4116 0.1231 0.4389
F ×4 at 0.1366 0.7354 0.3412
Volume 99.5 Å³ per formula unit, formation energy -22.29 eV per formula unit